## Relaxed crystal structures (calculated, ±0.7 kcal/mol per atom)

### Li5Co3Fe2O10
Space group Pm (No. 6), 40 atoms in the conventional cell
Cell: a = 5.006 Å, b = 2.853 Å, c = 23.321 Å, β = 94.46 °
Li ×1; neighbours 6 O at 2.10–2.12 Å
Li ×1; neighbours 6 O at 2.10–2.12 Å
Li ×1; neighbours 6 O at 2.10–2.12 Å
Li ×1; neighbours 6 O at 2.03–2.14 Å
Li ×1; neighbours 6 O at 2.11 Å
Li ×1; neighbours 6 O at 2.05–2.07 Å
Li ×1; neighbours 6 O at 2.07–2.15 Å
Li ×1; neighbours 6 O at 2.09–2.10 Å
Li ×1; neighbours 6 O at 2.07–2.14 Å
Li ×1; neighbours 6 O at 2.02–2.15 Å
Fe ×1; neighbours 6 O at 2.00–2.01 Å
Fe ×1; neighbours 6 O at 1.99–2.03 Å
Fe ×1; neighbours 6 O at 2.00–2.02 Å
Fe ×1; neighbours 6 O at 1.99–2.03 Å
Co ×1; neighbours 6 O at 1.91 Å
Co ×1; neighbours 6 O at 1.92 Å
Co ×1; neighbours 6 O at 1.91 Å
Co ×1; neighbours 6 O at 1.91–1.95 Å
Co ×1; neighbours 6 O at 1.93 Å
Co ×1; neighbours 6 O at 1.91–1.95 Å
O ×1; neighbours 3 Co at 1.91 Å, 3 Li at 2.11–2.15 Å
O ×1; neighbours 3 Co at 1.91 Å, 3 Li at 2.11 Å
O ×1; neighbours 3 Co at 1.91 Å, 3 Li at 2.10 Å
O ×1; neighbours 3 Co at 1.92 Å, 3 Li at 2.10–2.12 Å
O ×1; neighbours 3 Co at 1.92 Å, 3 Li at 2.10–2.12 Å
O ×1; neighbours 3 Co at 1.92 Å, 3 Li at 2.10–2.12 Å
O ×1; neighbours 3 Co at 1.91 Å, 3 Li at 2.11–2.14 Å
O ×1; neighbours 2 Co at 1.94 Å, 1 Fe at 2.01 Å, 3 Li at 2.03–2.12 Å
O ×1; neighbours 3 Co at 1.91 Å, 3 Li at 2.12 Å
O ×1; neighbours 1 Co at 1.95 Å, 2 Fe at 2.00 Å, 3 Li at 2.05–2.12 Å
O ×1; neighbours 1 Co at 1.94 Å, 2 Fe at 2.00 Å, 3 Li at 2.07–2.11 Å
O ×1; neighbours 2 Co at 1.93 Å, 1 Fe at 2.01 Å, 3 Li at 2.06–2.12 Å
O ×1; neighbours 2 Co at 1.93 Å, 1 Fe at 2.00 Å, 3 Li at 2.05–2.15 Å
O ×1; neighbours 1 Co at 1.94 Å, 2 Fe at 1.99 Å, 3 Li at 2.07–2.14 Å
O ×1; neighbours 3 Fe at 2.01–2.03 Å, 3 Li at 2.07–2.10 Å
O ×1; neighbours 3 Fe at 2.01–2.02 Å, 3 Li at 2.08 Å
O ×1; neighbours 3 Fe at 2.00–2.03 Å, 3 Li at 2.07–2.10 Å
O ×1; neighbours 3 Fe at 2.01–2.02 Å, 3 Li at 2.07–2.09 Å
O ×1; neighbours 1 Co at 1.95 Å, 2 Fe at 1.99 Å, 3 Li at 2.05–2.14 Å
O ×1; neighbours 2 Co at 1.93 Å, 1 Fe at 2.00 Å, 3 Li at 2.02–2.14 Å
Volume 166.1 Å³ per formula unit, formation energy -845 kcal/mol

### Li4Co3Fe5O16
Space group Cm (No. 8), 56 atoms in the conventional cell
Cell: a = 9.708 Å, b = 5.649 Å, c = 9.302 Å, β = 90.09 °
Li ×2; neighbours 4 O at 1.89–1.98 Å
Li ×2; neighbours 4 O at 1.75–1.86 Å
Li ×2; neighbours 4 O at 1.74–1.87 Å
Li ×2; neighbours 4 O at 1.86–2.01 Å
Fe ×2; neighbours 6 O at 1.97–2.09 Å
Fe ×2; neighbours 6 O at 1.86–1.90 Å
Fe ×2; neighbours 6 O at 1.90–2.13 Å
Fe ×4; neighbours 6 O at 1.85–1.92 Å
Co ×4; neighbours 6 O at 1.88–1.93 Å
Co ×2; neighbours 6 O at 1.88–1.93 Å
O ×4; neighbours 1 Li at 1.86 Å, 2 Fe at 1.89–1.97 Å, 1 Co at 1.93 Å
O ×2; neighbours 1 Li at 1.86 Å, 2 Co at 1.89 Å, 1 Fe at 2.03 Å
O ×2; neighbours 1 Fe at 1.86 Å, 2 Co at 1.88 Å, 1 Li at 1.98 Å
O ×2; neighbours 1 Li at 1.74 Å, 1 Fe at 1.86 Å, 2 Co at 1.88 Å
O ×2; neighbours 1 Li at 1.75 Å, 2 Fe at 1.88 Å, 1 Co at 1.88 Å
O ×4; neighbours 2 Fe at 1.87–2.09 Å, 1 Li at 1.88 Å, 1 Co at 1.90 Å
O ×2; neighbours 1 Li at 1.83 Å, 1 Fe at 1.90 Å, 2 Co at 1.92 Å
O ×2; neighbours 1 Li at 1.87 Å, 3 Fe at 1.92–2.00 Å
O ×4; neighbours 2 Fe at 1.85–2.11 Å, 1 Li at 1.89 Å, 1 Co at 1.90 Å
O ×2; neighbours 2 Fe at 1.88 Å, 1 Co at 1.89 Å, 1 Li at 2.01 Å
O ×4; neighbours 1 Li at 1.86 Å, 2 Fe at 1.90–1.96 Å, 1 Co at 1.93 Å
O ×2; neighbours 1 Li at 1.89 Å, 3 Fe at 1.89–2.13 Å
Volume 255.1 Å³ per formula unit, formation energy -1025 kcal/mol

### Li2CoFe2O6
Space group C2/m (No. 12), 22 atoms in the conventional cell
Cell: a = 12.802 Å, b = 2.875 Å, c = 5.813 Å, β = 103.54 °
Li ×4; neighbours 6 O at 1.98–2.39 Å
Fe ×4; neighbours 6 O at 1.97–2.04 Å
Co ×2; neighbours 6 O at 1.89 Å
O ×4; neighbours 2 Co at 1.89 Å, 1 Li at 1.98 Å, 1 Fe at 1.99 Å
O ×4; neighbours 1 Co at 1.89 Å, 2 Fe at 2.04 Å, 3 Li at 2.14–2.39 Å
O ×4; neighbours 3 Fe at 1.97–2.04 Å, 2 Li at 2.07 Å
Volume 104.0 Å³ per formula unit, formation energy -424 kcal/mol

### Li8Co3FeO8
Space group P1 (No. 1), 20 atoms in the conventional cell
Cell: a = 5.222 Å, b = 5.273 Å, c = 7.026 Å, α = 91.13 °, β = 90.54 °, γ = 93.83 °
Li ×1; neighbours 4 O at 1.88–2.16 Å
Li ×1; neighbours 3 O at 1.85–1.91 Å
Li ×1; neighbours 4 O at 1.92–2.11 Å
Li ×1; neighbours 4 O at 1.89–2.14 Å
Li ×1; neighbours 4 O at 1.92–2.10 Å
Li ×1; neighbours 3 O at 1.83–1.92 Å
Li ×1; neighbours 4 O at 1.88–2.30 Å
Li ×1; neighbours 4 O at 1.84–2.26 Å
Fe ×1; neighbours 4 O at 1.93–2.13 Å
Co ×1; neighbours 4 O at 1.97–2.04 Å
Co ×1; neighbours 4 O at 1.95–2.01 Å
Co ×1; neighbours 4 O at 1.92–2.02 Å
O ×1; neighbours 4 Li at 1.85–2.14 Å, 1 Fe at 1.93 Å, 1 Co at 2.04 Å
O ×1; neighbours 4 Li at 1.84–2.30 Å, 1 Fe at 1.94 Å, 1 Co at 2.00 Å
O ×1; neighbours 3 Li at 1.91–2.00 Å, 2 Co at 1.97 Å
O ×1; neighbours 4 Li at 1.92–2.04 Å, 2 Co at 1.92–2.01 Å
O ×1; neighbours 4 Li at 1.86–2.26 Å, 2 Co at 1.95–2.01 Å
O ×1; neighbours 4 Li at 1.89–2.11 Å, 1 Co at 1.99 Å, 1 Fe at 2.13 Å
O ×1; neighbours 3 Li at 1.83–1.88 Å, 2 Co at 2.00–2.02 Å
O ×1; neighbours 4 Li at 1.88–2.16 Å, 1 Co at 1.97 Å, 1 Fe at 2.04 Å
Volume 193.0 Å³ per formula unit, formation energy -780 kcal/mol

### Li2CoFe3O8
Space group C2/m (No. 12), 28 atoms in the conventional cell
Cell: a = 10.060 Å, b = 5.718 Å, c = 5.857 Å, β = 125.50 °
Li ×4; neighbours 6 O at 2.08–2.13 Å
Fe ×2; neighbours 6 O at 1.87 Å
Fe ×4; neighbours 6 O at 1.98–2.04 Å
Co ×2; neighbours 6 O at 1.90–1.91 Å
O ×8; neighbours 2 Fe at 1.87–2.04 Å, 1 Co at 1.91 Å, 1 Li at 2.08 Å
O ×4; neighbours 3 Fe at 1.87–2.01 Å, 2 Li at 2.09 Å
O ×4; neighbours 1 Co at 1.90 Å, 2 Fe at 1.98 Å, 2 Li at 2.13 Å
Volume 137.1 Å³ per formula unit, formation energy -510 kcal/mol

### Li4CoFe3O8
Space group P1 (No. 1), 16 atoms in the conventional cell
Cell: a = 5.000 Å, b = 5.481 Å, c = 6.348 Å, α = 90.21 °, β = 90.12 °, γ = 90.15 °
Li ×1; neighbours 4 O at 1.96–1.99 Å
Li ×1; neighbours 4 O at 1.96–1.99 Å
Li ×1; neighbours 4 O at 1.96–2.00 Å
Li ×1; neighbours 4 O at 1.97–1.99 Å
Fe ×1; neighbours 4 O at 1.87 Å
Fe ×1; neighbours 4 O at 1.86 Å
Fe ×1; neighbours 4 O at 1.87 Å
Co ×1; neighbours 4 O at 1.84–1.87 Å
O ×1; neighbours 1 Co at 1.87 Å, 1 Fe at 1.87 Å, 2 Li at 1.97 Å
O ×1; neighbours 1 Co at 1.85 Å, 1 Fe at 1.86 Å, 2 Li at 1.99 Å
O ×1; neighbours 2 Fe at 1.87 Å, 2 Li at 1.97 Å
O ×1; neighbours 2 Fe at 1.87 Å, 2 Li at 1.96–1.98 Å
O ×1; neighbours 2 Fe at 1.87 Å, 2 Li at 1.97–1.98 Å
O ×1; neighbours 1 Co at 1.84 Å, 1 Fe at 1.87 Å, 2 Li at 1.96–2.00 Å
O ×1; neighbours 2 Fe at 1.87 Å, 2 Li at 1.96 Å
O ×1; neighbours 1 Fe at 1.87 Å, 1 Co at 1.87 Å, 2 Li at 1.96–1.97 Å
Volume 174.0 Å³ per formula unit, formation energy -681 kcal/mol